## Polymorphs of Na6InNb3Si6O24 (calculated, ±30 kJ/mol)

1) P1, 508.4 Å³ per formula unit, relative energy 0.0 kJ/mol; a = 8.929 Å, b = 8.937 Å, c = 8.954 Å, α = 119.9 °, β = 90.5 °, γ = 119.4 °
   Na: 6 to 8 O at 2.27–2.94 Å
   Nb: 6 O at 1.87–2.08 Å
   In: 6 O at 2.06–2.24 Å
   Si: 4 O at 1.58–1.67 Å
   O: 1 Si at 1.58–1.67 Å, 0 to 1 Nb at 1.87–2.08 Å, 0 to 3 Na at 2.27–2.94 Å, 0 to 1 In at 2.06–2.24 Å
2) P1, 510.0 Å³ per formula unit, relative energy 6.1 kJ/mol; a = 8.958 Å, b = 8.960 Å, c = 22.010 Å, α = 89.7 °, β = 89.9 °, γ = 60.0 °
   Na: 5 to 8 O at 2.28–3.03 Å
   Nb: 6 O at 1.88–2.06 Å
   In: 6 O at 2.05–2.20 Å
   Si: 4 O at 1.58–1.67 Å
   O: 1 Si at 1.58–1.67 Å, 0 to 1 In at 2.05–2.20 Å, 0 to 3 Na at 2.28–3.03 Å, 0 to 1 Nb at 1.88–2.06 Å


## Polymorphs of Sr2InNbO6 (±1.5 kcal/mol)

A) Fm-3m, 134.2 Å³ per formula unit, relative energy 8.7 kcal/mol; a = 8.127 Å
   Sr (0.750, 0.250, 0.750): 12 O at 2.87 Å
   Nb (0.000, 0.500, 0.000): 6 O at 1.96 Å
   In (0.000, 0.000, 0.000): 6 O at 2.10 Å
   O (0.759, 0.000, 0.500): 1 Nb at 1.96 Å, 1 In at 2.10 Å, 4 Sr at 2.87 Å
B) P2_1/c, 132.0 Å³ per formula unit, relative energy 0.0 kcal/mol; a = 5.704 Å, b = 5.734 Å, c = 9.877 Å, β = 125.2 °
   Sr (0.745, 0.970, 0.750): 12 O at 2.51–3.37 Å
   Nb (0.500, 0.500, 0.500): 6 O at 1.98 Å
   In (0.000, 0.500, 0.000): 6 O at 2.14 Å
   O (0.191, 0.485, 0.260): 1 Nb at 1.98 Å, 1 In at 2.14 Å, 4 Sr at 2.51–3.22 Å
   O (0.739, 0.206, 0.965): 1 Nb at 1.98 Å, 1 In at 2.14 Å, 4 Sr at 2.53–3.36 Å
   O (0.668, 0.775, 0.463): 1 Nb at 1.98 Å, 1 In at 2.14 Å, 4 Sr at 2.53–3.37 Å


## Polymorphs of Ba2MgInNbO6 (±7 meV/atom)

A) P1, 185.1 Å³ per formula unit, energy above the lowest 0 meV/atom; a = 5.469 Å, b = 5.833 Å, c = 6.646 Å, α = 111.1 °, β = 104.4 °, γ = 98.4 °
   Ba: 6 to 8 O at 2.65–3.52 Å
   Mg: 5 O at 2.00–2.18 Å
   Nb: 6 O at 1.87–2.16 Å
   In: 3 O at 2.27–2.40 Å
   O: 1 Nb at 1.87–2.16 Å, 0 to 1 Mg at 2.00–2.18 Å, 2 to 3 Ba at 2.65–3.52 Å, 0 to 1 In at 2.27–2.40 Å
B) R3m, 186.7 Å³ per formula unit, energy above the lowest 211 meV/atom; a = 6.092 Å, c = 17.423 Å
   Ba: 9 O at 2.60–3.19 Å
   Mg: 3 O at 1.87 Å
   Nb: 3 O at 1.86 Å
   In: 6 O at 2.10–2.27 Å
   O: 0 to 1 Nb at 1.86 Å, 1 In at 2.10–2.27 Å, 3 Ba at 2.60–3.19 Å, 0 to 1 Mg at 1.87 Å


## Polymorphs of InNbSe2 (±0.6 kcal/mol)

A) P-6m2, 86.7 Å³ per formula unit, energy above the lowest 0.0 kcal/mol
   Nb: 6 Se at 2.60 Å
   In: 6 Se at 3.21 Å
   Se: 3 Nb at 2.60 Å, 3 In at 3.21 Å
B) P-6m2, 91.8 Å³ per formula unit, energy above the lowest 1.6 kcal/mol
   Nb: 6 Se at 2.58 Å
   In: 2 Se at 2.92 Å
   Se: 3 Nb at 2.58 Å, 1 In at 2.92 Å